Relaxed crystal structures (computed, from a machine-learned potential, ±3 kJ/mol per atom)

### Sr3Ta4O12F2
Space group R-3m (No. 166), 63 atoms in the conventional cell
Cell: a = 7.502 Å, c = 17.940 Å
Sr ×9 at 0.8333 0.6667 0.6667; neighbours 2 F at 2.30 Å, 6 O at 2.65–2.68 Å
Ta ×9 at 0.5000 0.5000 0.5000; neighbours 6 O at 1.98 Å
Ta ×3 at 0.3333 0.6667 0.6667; neighbours 6 O at 1.98 Å
O ×18 at 0.7947 0.2053 0.2739; neighbours 2 Ta at 1.98 Å, 2 Sr at 2.68 Å
O ×18 at 0.2121 0.4242 0.4773; neighbours 2 Ta at 1.98 Å, 1 Sr at 2.65 Å
F ×6 at 0.0000 0.0000 0.6243; neighbours 3 Sr at 2.30 Å
Volume 291.5 Å³ per formula unit, formation energy -6908 kJ/mol

### SrTiO2F6
Space group P2_1/c (No. 14), 40 atoms in the conventional cell
Cell: a = 5.682 Å, b = 10.338 Å, c = 11.617 Å, β = 112.17 °
Sr ×4 at 0.6577 0.2498 0.9321; neighbours 6 F at 2.38–2.67 Å, 4 O at 2.94–3.06 Å
Ti ×4 at 0.9734 0.5009 0.7417; neighbours 6 F at 1.86 Å
O ×4 at 0.2148 0.2663 0.5155; neighbours 2 Sr at 2.94–3.02 Å
O ×4 at 0.4498 0.0325 0.5274; neighbours 1 O at 1.21 Å, 2 Sr at 2.95–3.06 Å
F ×4 at 0.8044 0.4022 0.8211; neighbours 1 Ti at 1.87 Å, 1 Sr at 2.38 Å
F ×4 at 0.2424 0.3852 0.8003; neighbours 1 Ti at 1.86 Å, 1 Sr at 2.67 Å
F ×4 at 0.3107 0.1077 0.8287; neighbours 1 Ti at 1.87 Å, 1 Sr at 2.39 Å
F ×4 at 0.9168 0.1099 0.6202; neighbours 1 Ti at 1.86 Å, 1 Sr at 2.57 Å
F ×4 at 0.8433 0.1008 0.8288; neighbours 1 Ti at 1.86 Å, 1 Sr at 2.43 Å
F ×4 at 0.8315 0.4016 0.5977; neighbours 1 Ti at 1.87 Å, 1 Sr at 2.39 Å
Volume 158.0 Å³ per formula unit, formation energy -2669 kJ/mol

### Sr7Y6OF30
Space group R3 (No. 146), 132 atoms in the conventional cell
Cell: a = 14.391 Å, c = 9.800 Å
Sr ×9 at 0.2337 0.9109 0.4982; neighbours 10 F at 2.43–2.95 Å
Sr ×9 at 0.7703 0.0926 0.4900; neighbours 10 F at 2.46–2.89 Å
Sr ×3 at 0.0000 0.0000 0.5236; neighbours 9 F at 2.50–2.83 Å
Y ×9 at 0.8821 0.8353 0.1758; neighbours 1 O at 2.21 Å, 8 F at 2.25–2.59 Å
Y ×9 at 0.1375 0.1943 0.8184; neighbours 8 F at 2.22–2.28 Å
O ×3 at 0.0000 0.0000 0.1099; neighbours 3 Y at 2.21 Å
F ×9 at 0.8700 0.8208 0.4151; neighbours 1 Y at 2.35 Å, 3 Sr at 2.49–2.61 Å
F ×9 at 0.1362 0.1884 0.5862; neighbours 1 Y at 2.28 Å, 3 Sr at 2.50–2.61 Å
F ×9 at 0.9638 0.0893 0.7615; neighbours 2 Y at 2.25 Å, 2 Sr at 2.83–2.88 Å
F ×9 at 0.0472 0.8831 0.2624; neighbours 2 Y at 2.27 Å, 1 Sr at 2.52 Å
F ×9 at 0.2834 0.4522 0.6629; neighbours 2 Y at 2.22–2.29 Å, 2 Sr at 2.89–2.95 Å
F ×9 at 0.7198 0.5479 0.3311; neighbours 2 Y at 2.24 Å, 2 Sr at 2.86–2.93 Å
F ×9 at 0.0935 0.7307 0.4101; neighbours 1 Y at 2.27 Å, 3 Sr at 2.51 Å
F ×9 at 0.9106 0.2713 0.5819; neighbours 3 Sr at 2.43–2.51 Å, 1 Y at 2.46 Å
F ×9 at 0.0864 0.3109 0.7496; neighbours 2 Y at 2.25–2.59 Å, 2 Sr at 2.47 Å
F ×9 at 0.9127 0.6902 0.2389; neighbours 2 Y at 2.23–2.42 Å, 2 Sr at 2.46–2.54 Å
Volume 585.8 Å³ per formula unit, formation energy -18569 kJ/mol